# Crystal structures (calculated, ±1.2 kcal/mol per atom)

MnO2
Space group R-3m (No. 166), 9 atoms in the conventional cell
Cell: a = 2.856 Å, c = 13.317 Å
Mn ×3 at 0.3333 0.6667 0.6667; neighbours 6 O at 1.90 Å
O ×6 at 0.3333 0.6667 0.9287; neighbours 3 Mn at 1.90 Å
Volume 31.4 Å³ per formula unit, formation energy -123 kcal/mol

Nb15MoO40F
Space group P1 (No. 1), 57 atoms in the conventional cell
Cell: a = 3.847 Å, b = 11.256 Å, c = 18.730 Å, α = 97.37 °, β = 95.86 °, γ = 99.83 °
Nb ×1 at 0.8712 0.6515 0.1056; neighbours 6 O at 1.84–2.21 Å
Nb ×1 at 0.1186 0.3516 0.8898; neighbours 6 O at 1.77–2.30 Å
Nb ×1 at 0.7966 0.1489 0.4312; neighbours 6 O at 1.81–2.13 Å
Nb ×1 at 0.3199 0.6888 0.9637; neighbours 6 O at 1.79–2.27 Å
Nb ×1 at 0.0146 0.4285 0.6899; neighbours 6 O at 1.79–2.18 Å
Nb ×1 at 0.2763 0.7647 0.7673; neighbours 6 O at 1.81–2.24 Å
Nb ×1 at 0.8616 0.0826 0.6277; neighbours 6 O at 1.79–2.27 Å
Nb ×1 at 0.2092 0.8354 0.5733; neighbours 6 O at 1.81–2.27 Å
Nb ×1 at 0.7384 0.2308 0.2350; neighbours 6 O at 1.80–2.18 Å
Nb ×1 at 0.6676 0.3127 0.0356; neighbours 6 O at 1.77–2.30 Å
Nb ×1 at 0.0967 0.9899 0.1860; neighbours 6 O at 1.80–2.22 Å
Nb ×1 at 0.9290 0.0088 0.8191; neighbours 6 O at 1.80–2.24 Å
Nb ×1 at 0.1498 0.9089 0.3801; neighbours 6 O at 1.80–2.30 Å
Nb ×1 at 0.9933 0.4928 0.4920; neighbours 4 O at 1.80–2.07 Å, 2 F at 1.94 Å
Nb ×1 at 0.8776 0.5715 0.2965; neighbours 6 O at 1.78–2.08 Å
Mo ×1 at 0.7533 0.0012 0.0009; neighbours 4 O at 1.75–1.77 Å
O ×1 at 0.8216 0.1108 0.5222; neighbours 2 Nb at 1.81–2.04 Å
O ×1 at 0.8996 0.6225 0.2003; neighbours 2 Nb at 1.84–1.97 Å
O ×1 at 0.9591 0.5356 0.4022; neighbours 2 Nb at 1.80–2.07 Å
O ×1 at 0.6958 0.2677 0.1230; neighbours 2 Nb at 1.77–2.18 Å
O ×1 at 0.8820 0.0321 0.7219; neighbours 2 Nb at 1.87–1.92 Å
O ×1 at 0.3980 0.9620 0.8167; neighbours 3 Nb at 1.97–2.24 Å
O ×1 at 0.8035 0.8071 0.7836; neighbours 3 Nb at 1.98–2.24 Å
O ×1 at 0.2506 0.8121 0.6756; neighbours 2 Nb at 1.86–1.96 Å
O ×1 at 0.6270 0.3389 0.9156; neighbours 3 Nb at 1.99–2.30 Å
O ×1 at 0.8269 0.4013 0.2593; neighbours 2 Nb at 1.88–1.92 Å
O ×1 at 0.9545 0.2433 0.6587; neighbours 2 Nb at 1.79–2.06 Å
O ×1 at 0.2296 0.5222 0.9358; neighbours 2 Nb at 1.84–1.96 Å
O ×1 at 0.1267 0.9624 0.2788; neighbours 2 Nb at 1.80–2.06 Å
O ×1 at 0.0852 0.3798 0.7990; neighbours 2 Nb at 1.77–2.18 Å
O ×1 at 0.3324 0.0386 0.6151; neighbours 3 Nb at 1.99–2.27 Å
O ×1 at 0.6187 0.0406 0.1851; neighbours 3 Nb at 1.99–2.18 Å
O ×1 at 0.3101 0.7387 0.8768; neighbours 2 Nb at 1.79–2.10 Å
O ×1 at 0.1567 0.3085 0.0070; neighbours 3 Nb at 1.97–2.30 Å
O ×1 at 0.5525 0.4208 0.7000; neighbours 2 Nb at 1.79–2.08 Å
O ×1 at 0.9455 0.9548 0.9225; neighbours 1 Mo at 1.77 Å, 1 Nb at 2.10 Å
O ×1 at 0.2716 0.1161 0.4157; neighbours 3 Nb at 1.97–2.30 Å
O ×1 at 0.0665 0.0460 0.0783; neighbours 1 Mo at 1.75 Å, 1 Nb at 2.19 Å
O ×1 at 0.7656 0.1950 0.3259; neighbours 2 Nb at 1.80–2.10 Å
O ×1 at 0.1109 0.6750 0.5374; neighbours 2 Nb at 1.81–2.07 Å
O ×1 at 0.4443 0.8753 0.0157; neighbours 1 Mo at 1.76 Å, 1 Nb at 2.15 Å
O ×1 at 0.1904 0.8900 0.4771; neighbours 2 Nb at 1.85–1.98 Å
O ×1 at 0.0195 0.4650 0.5970; neighbours 2 Nb at 1.84–2.03 Å
O ×1 at 0.9009 0.3247 0.4629; neighbours 2 Nb at 1.86–1.95 Å
O ×1 at 0.9891 0.8337 0.1387; neighbours 2 Nb at 1.82–2.02 Å
O ×1 at 0.8422 0.6960 0.9940; neighbours 3 Nb at 1.99–2.21 Å
O ×1 at 0.4236 0.5766 0.3036; neighbours 2 Nb at 1.78–2.08 Å
O ×1 at 0.0446 0.7507 0.3410; neighbours 2 Nb at 1.80–2.05 Å
O ×1 at 0.0194 0.1660 0.8606; neighbours 2 Nb at 1.80–2.05 Å
O ×1 at 0.1755 0.6009 0.7400; neighbours 2 Nb at 1.81–2.01 Å
O ×1 at 0.2088 0.1912 0.2168; neighbours 3 Nb at 1.99–2.22 Å
O ×1 at 0.7374 0.8810 0.5820; neighbours 3 Nb at 1.99–2.27 Å
O ×1 at 0.5574 0.1280 0.9854; neighbours 1 Mo at 1.77 Å, 1 Nb at 2.12 Å
O ×1 at 0.6786 0.9622 0.3836; neighbours 3 Nb at 2.01–2.13 Å
O ×1 at 0.7762 0.4846 0.0638; neighbours 2 Nb at 1.90 Å
O ×1 at 0.3713 0.6650 0.0828; neighbours 3 Nb at 1.96–2.27 Å
F ×1 at 0.5064 0.5086 0.5045; neighbours 2 Nb at 1.94 Å
Volume 786.1 Å³ per formula unit, formation energy -3635 kcal/mol

Ni4N
Space group Cmmm (No. 65), 10 atoms in the conventional cell
Cell: a = 5.811 Å, b = 6.250 Å, c = 2.751 Å
Ni ×4 at 0.2726 0.5000 0.0000; neighbours 2 N at 1.91 Å
Ni ×4 at 0.5000 0.2085 0.5000; neighbours 1 N at 1.82 Å
N ×2 at 0.0000 0.0000 0.5000; neighbours 6 Ni at 1.82–1.91 Å
Volume 50.0 Å³ per formula unit, formation energy 8 kcal/mol

Mg23Nd6C
Space group Fm-3m (No. 225), 120 atoms in the conventional cell
Cell: a = 14.309 Å
Nd ×24 at 0.0000 0.0000 0.3177; neighbours 1 C at 2.61 Å, 12 Mg at 3.47–3.73 Å, 4 Nd at 3.69 Å
Mg ×32 at 0.6711 0.1711 0.8289; neighbours 9 Mg at 2.92–3.19 Å, 3 Nd at 3.47 Å
Mg ×32 at 0.8801 0.8801 0.1199; neighbours 10 Mg at 2.97–3.43 Å, 3 Nd at 3.73 Å
Mg ×24 at 0.7500 0.2500 0.0000; neighbours 8 Mg at 2.92–3.14 Å, 4 Nd at 3.71 Å
Mg ×4 at 0.5000 0.0000 0.5000; neighbours 8 Mg at 2.97 Å
C ×4 at 0.5000 0.5000 0.5000; neighbours 6 Nd at 2.61 Å
Volume 732.5 Å³ per formula unit, formation energy -83 kcal/mol

CaEr2S4
Space group Cmc2_1 (No. 36), 28 atoms in the conventional cell
Cell: a = 3.857 Å, b = 12.771 Å, c = 13.083 Å
Ca ×4 at 0.0000 0.1143 0.0112; neighbours 7 S at 2.76–3.34 Å
Er ×4 at 0.5000 0.1389 0.3242; neighbours 6 S at 2.62–2.75 Å
Er ×4 at 0.0000 0.3719 0.1809; neighbours 6 S at 2.62–2.75 Å
S ×4 at 0.0000 0.4598 0.9998; neighbours 2 Er at 2.62 Å, 2 Ca at 2.76 Å
S ×4 at 0.0000 0.2668 0.6360; neighbours 3 Er at 2.68–2.74 Å, 2 Ca at 2.95 Å
S ×4 at 0.0000 0.2775 0.3701; neighbours 3 Er at 2.69–2.75 Å, 2 Ca at 3.01 Å
S ×4 at 0.0000 0.0088 0.2449; neighbours 4 Er at 2.73 Å, 1 Ca at 3.34 Å
Volume 161.1 Å³ per formula unit, formation energy -389 kcal/mol

Li2BF5
Space group I4_1/amd (No. 141), 32 atoms in the conventional cell, origin choice 2
Cell: a = 5.146 Å, c = 11.794 Å
Li ×8 at 0.7500 0.2500 0.2500; neighbours 6 F at 1.96–2.04 Å
B ×4 at 0.5000 0.7500 0.3750; neighbours 4 F at 1.39 Å
F ×4 at 0.5000 0.2500 0.1250; neighbours 4 Li at 1.96 Å
F ×16 at 0.7775 0.2500 0.9420; neighbours 1 B at 1.39 Å, 2 Li at 2.04 Å
Volume 78.1 Å³ per formula unit, formation energy -588 kcal/mol

Sc2MnSi
Space group F-43m (No. 216), 16 atoms in the conventional cell
Cell: a = 6.361 Å
Sc ×4 at 0.2500 0.2500 0.2500; neighbours 4 Sc at 2.75 Å, 4 Si at 2.75 Å, 6 Mn at 3.18 Å
Sc ×4 at 0.5000 0.5000 0.5000; neighbours 4 Mn at 2.75 Å, 4 Sc at 2.75 Å, 6 Si at 3.18 Å
Mn ×4 at 0.2500 0.2500 0.7500; neighbours 10 Sc at 2.75–3.18 Å, 4 Si at 2.75 Å
Si ×4 at 0.0000 0.0000 0.0000; neighbours 10 Sc at 2.75–3.18 Å, 4 Mn at 2.75 Å
Volume 64.3 Å³ per formula unit, formation energy -17 kcal/mol

Na2Y2In2SiS5O24
Space group P1 (No. 1), 108 atoms in the conventional cell
Cell: a = 8.683 Å, b = 8.744 Å, c = 22.850 Å, α = 90.30 °, β = 90.04 °, γ = 119.57 °
Na: neighbours 5 to 7 O at 2.19–3.03 Å
Y: neighbours 6 to 8 O at 2.10–3.18 Å
In: neighbours 6 O at 1.98–2.28 Å
Si: neighbours 4 O at 1.59–1.67 Å
S: neighbours 4 O at 1.44–1.49 Å
O: neighbours 0 to 1 Si at 1.59–1.67 Å, 0 to 1 In at 1.98–2.28 Å, 0 to 2 Y at 2.10–3.18 Å, 0 to 1 S at 1.44–1.49 Å, 0 to 2 Na at 2.19–3.03 Å
Volume 503.0 Å³ per formula unit, formation energy -1843 kcal/mol